Relaxed crystal structures (computed, machine-learned potential, ±0.05 eV/atom)

NiV3H48S4O40
Space group C2 (No. 5), 192 atoms in the conventional cell
Cell: a = 9.967 Å, b = 7.234 Å, c = 24.098 Å, β = 99.59 °
V ×2; neighbours 6 O at 2.12–2.15 Å
V ×4; neighbours 6 O at 2.12 Å
Ni ×2; neighbours 6 O at 2.05–2.08 Å
H ×4; neighbours 1 O at 0.97 Å
H ×4; neighbours 1 O at 0.97 Å
H ×4; neighbours 1 O at 0.97 Å
H ×4; neighbours 1 O at 0.97 Å
H ×4; neighbours 1 O at 0.98 Å
H ×4; neighbours 1 O at 0.98 Å
H ×4; neighbours 1 O at 0.97 Å
H ×4; neighbours 1 O at 0.97 Å
H ×4; neighbours 1 O at 0.98 Å
H ×4; neighbours 1 O at 0.98 Å
H ×4; neighbours 1 O at 0.97 Å
H ×4; neighbours 1 O at 0.97 Å
H ×4; neighbours 1 O at 0.97 Å
H ×4; neighbours 1 O at 0.97 Å
H ×4; neighbours 1 O at 0.97 Å
H ×4; neighbours 1 O at 0.97 Å
H ×4; neighbours 1 O at 0.98 Å
H ×4; neighbours 1 O at 0.98 Å
H ×4; neighbours 1 O at 0.98 Å
H ×4; neighbours 1 O at 0.98 Å
H ×4; neighbours 1 O at 0.97 Å
H ×4; neighbours 1 O at 0.97 Å
H ×4; neighbours 1 O at 0.98 Å
H ×4; neighbours 1 O at 0.98 Å
S ×4; neighbours 4 O at 1.47–1.48 Å
S ×4; neighbours 4 O at 1.47–1.48 Å
O ×4; neighbours 1 S at 1.47 Å
O ×4; neighbours 1 S at 1.47 Å
O ×4; neighbours 1 S at 1.48 Å
O ×4; neighbours 1 S at 1.48 Å
O ×4; neighbours 2 H at 0.97 Å, 1 Ni at 2.05 Å
O ×4; neighbours 2 H at 0.97 Å, 1 V at 2.13 Å
O ×4; neighbours 2 H at 0.97 Å, 1 V at 2.12 Å
O ×4; neighbours 2 H at 0.97 Å, 1 V at 2.12 Å
O ×4; neighbours 1 S at 1.48 Å
O ×4; neighbours 1 S at 1.48 Å
O ×4; neighbours 2 H at 0.97 Å, 1 Ni at 2.05 Å
O ×4; neighbours 2 H at 0.97 Å, 1 V at 2.12 Å
O ×4; neighbours 2 H at 0.98 Å, 1 Ni at 2.08 Å
O ×4; neighbours 2 H at 0.98 Å, 1 V at 2.15 Å
O ×4; neighbours 2 H at 0.97 Å, 1 V at 2.13 Å
O ×4; neighbours 2 H at 0.97 Å, 1 V at 2.13 Å
O ×4; neighbours 2 H at 0.97 Å, 1 V at 2.12 Å
O ×4; neighbours 2 H at 0.97 Å, 1 V at 2.12 Å
O ×4; neighbours 1 S at 1.48 Å
O ×4; neighbours 1 S at 1.48 Å
Volume 856.6 Å³ per formula unit, formation energy -1.298 eV/atom

NiH2SeO5
Space group C2/c (No. 15), 36 atoms in the conventional cell
Cell: a = 6.911 Å, b = 7.972 Å, c = 7.487 Å, β = 117.42 °
Ni ×4; neighbours 6 O at 2.02–2.12 Å
H ×8; neighbours 1 O at 0.99 Å
Se ×4; neighbours 4 O at 1.63–1.64 Å
O ×4; neighbours 2 H at 0.99 Å, 2 Ni at 2.12 Å
O ×8; neighbours 1 Se at 1.63 Å, 1 Ni at 2.02 Å
O ×8; neighbours 1 Se at 1.64 Å, 1 Ni at 2.03 Å
Volume 91.5 Å³ per formula unit, formation energy -1.080 eV/atom

NiH10Se2O10
Space group P1 (No. 1), 46 atoms in the conventional cell
Cell: a = 7.339 Å, b = 7.571 Å, c = 9.706 Å, α = 98.96 °, β = 106.90 °, γ = 112.31 °
Ni ×1; neighbours 6 O at 2.03–2.13 Å
Ni ×1; neighbours 6 O at 2.04–2.07 Å
H ×1; neighbours 1 O at 1.01 Å
H ×1; neighbours 1 O at 0.99 Å
H ×1; neighbours 1 O at 1.00 Å
H ×1; neighbours 1 O at 1.00 Å
H ×1; neighbours 1 O at 0.99 Å
H ×1; neighbours 1 O at 0.98 Å
H ×1; neighbours 1 O at 0.97 Å
H ×1; neighbours 1 O at 0.99 Å
H ×1; neighbours 1 O at 0.99 Å
H ×1; neighbours 1 O at 0.98 Å
H ×1; neighbours 1 O at 0.98 Å
H ×1; neighbours 1 O at 0.99 Å
H ×1; neighbours 1 O at 0.99 Å
H ×1; neighbours 1 O at 0.98 Å
H ×1; neighbours 1 O at 0.98 Å
H ×1; neighbours 1 O at 0.98 Å
H ×1; neighbours 1 O at 0.99 Å
H ×1; neighbours 1 O at 0.97 Å
H ×1; neighbours 1 O at 0.98 Å
H ×1; neighbours 1 O at 0.97 Å
Se ×1; neighbours 3 O at 1.65–1.86 Å
Se ×1; neighbours 3 O at 1.63–1.81 Å
Se ×1; neighbours 3 O at 1.64–1.82 Å
Se ×1; neighbours 3 O at 1.64–1.83 Å
O ×1; neighbours 1 H at 1.00 Å, 1 Se at 1.83 Å, 1 Ni at 2.13 Å
O ×1; neighbours 1 H at 1.00 Å, 1 Se at 1.82 Å, 1 Ni at 2.06 Å
O ×1; neighbours 1 H at 1.01 Å, 1 Se at 1.81 Å, 1 Ni at 2.07 Å
O ×1; neighbours 1 H at 0.99 Å, 1 Se at 1.86 Å, 1 Ni at 2.07 Å
O ×1; neighbours 2 H at 0.98 Å, 1 Ni at 2.03 Å
O ×1; neighbours 2 H at 0.97 Å, 1 Ni at 2.03 Å
O ×1; neighbours 2 H at 0.99 Å, 1 Ni at 2.05 Å
O ×1; neighbours 2 H at 0.97 Å, 1 Ni at 2.06 Å
O ×1; neighbours 1 Se at 1.65 Å
O ×1; neighbours 1 Se at 1.69 Å
O ×1; neighbours 1 Se at 1.68 Å
O ×1; neighbours 1 Se at 1.68 Å
O ×1; neighbours 2 H at 0.98 Å, 1 Ni at 2.06 Å
O ×1; neighbours 2 H at 0.97–0.99 Å, 1 Ni at 2.04 Å
O ×1; neighbours 2 H at 0.98 Å, 1 Ni at 2.10 Å
O ×1; neighbours 2 H at 0.98 Å, 1 Ni at 2.06 Å
O ×1; neighbours 1 Se at 1.64 Å
O ×1; neighbours 1 Se at 1.64 Å
O ×1; neighbours 1 Se at 1.66 Å
O ×1; neighbours 1 Se at 1.63 Å
Volume 227.7 Å³ per formula unit, formation energy -1.044 eV/atom